Relaxed crystal structure (calculated, ±5 kJ/mol per atom)

### HfV2
Space group Fd-3m (No. 227), 24 atoms in the conventional cell
Cell: a = 7.342 Å
Hf ×8; neighbours 12 V at 3.04 Å, 4 Hf at 3.18 Å
V ×16; neighbours 6 V at 2.60 Å, 6 Hf at 3.04 Å
Volume 49.5 Å³ per formula unit, formation energy 8 kJ/mol